Crystal structure (computed, from a machine-learned potential, ±0.05 eV per atom)

### La4TaCo33
Space group Cm (No. 8), 76 atoms in the conventional cell
Cell: a = 9.538 Å, b = 8.446 Å, c = 12.737 Å, β = 99.29 °
La ×2 at 0.3538 0.0000 0.3221
La ×2 at 0.3446 0.0000 0.8289
La ×2 at 0.6550 0.0000 0.1705
La ×2 at 0.6551 0.0000 0.6742
Ta ×2 at 0.0940 0.0000 0.4531
Co ×4 at 0.4997 0.2188 0.0000
Co ×4 at 0.4994 0.2108 0.5011
Co ×4 at 0.1415 0.1414 0.1410
Co ×4 at 0.6422 0.6446 0.6450
Co ×4 at 0.8550 0.1435 0.3563
Co ×4 at 0.8579 0.1413 0.8588
Co ×2 at 0.9978 0.0000 0.2462
Co ×2 at 0.0002 0.0000 0.7509
Co ×4 at 0.7523 0.2464 0.5010
Co ×4 at 0.7496 0.2501 0.9997
Co ×2 at 0.6601 0.0000 0.4268
Co ×2 at 0.6590 0.0000 0.9260
Co ×4 at 0.4032 0.2567 0.1691
Co ×4 at 0.4032 0.2555 0.6714
Co ×2 at 0.3403 0.0000 0.0724
Co ×2 at 0.3436 0.0000 0.5754
Co ×4 at 0.5992 0.7449 0.3272
Co ×4 at 0.5952 0.7443 0.8307
Co ×2 at 0.0947 0.0000 0.9524
Co ×2 at 0.9041 0.0000 0.0463
Co ×2 at 0.9007 0.0000 0.5520
Volume 506.3 Å³ per formula unit, formation energy -1.51 eV per formula unit